Relaxed crystal structure (calculated, machine-learned potential, ±0.03 eV per atom)

Cu4FeMo6Re14S40
Space group Cm (No. 8), 130 atoms in the conventional cell
Cell: a = 11.714 Å, b = 6.728 Å, c = 27.808 Å, β = 97.88 °
Fe ×2 at 0.4005 0.0000 0.1987; neighbours 4 S at 2.27–2.30 Å
Cu ×2 at 0.4992 0.5000 0.9986; neighbours 4 S at 2.23–2.25 Å
Cu ×2 at 0.0998 0.5000 0.7996; neighbours 4 S at 2.23–2.25 Å
Cu ×2 at 0.2001 0.0000 0.6005; neighbours 4 S at 2.23–2.25 Å
Cu ×2 at 0.3004 0.5000 0.4014; neighbours 4 S at 2.23–2.25 Å
Re ×4 at 0.3627 0.7917 0.8784; neighbours 6 S at 2.32–2.51 Å, 2 Re at 2.80 Å, 1 Mo at 2.81 Å
Re ×2 at 0.3209 0.0000 0.9614; neighbours 6 S at 2.32–2.51 Å, 2 Re at 2.80 Å, 1 Mo at 2.81 Å
Re ×4 at 0.4630 0.2918 0.6793; neighbours 6 S at 2.32–2.51 Å, 2 Re at 2.80 Å, 1 Mo at 2.81 Å
Re ×2 at 0.4213 0.5000 0.7623; neighbours 6 S at 2.32–2.51 Å, 2 Re at 2.80 Å, 1 Mo at 2.81 Å
Re ×4 at 0.0633 0.2918 0.4802; neighbours 6 S at 2.32–2.51 Å, 2 Re at 2.80 Å, 1 Mo at 2.81 Å
Re ×2 at 0.0216 0.5000 0.5632; neighbours 6 S at 2.32–2.51 Å, 2 Re at 2.80 Å, 1 Mo at 2.81 Å
Re ×4 at 0.1636 0.7926 0.2812; neighbours 6 S at 2.32–2.51 Å, 2 Re at 2.79 Å, 1 Mo at 2.80 Å
Re ×2 at 0.1217 0.0000 0.3641; neighbours 6 S at 2.32–2.51 Å, 2 Re at 2.80 Å, 1 Mo at 2.80 Å
Re ×4 at 0.2619 0.2921 0.0772; neighbours 6 S at 2.32–2.51 Å, 1 Re at 2.80 Å, 2 Mo at 2.80 Å
Mo ×2 at 0.1548 0.0000 0.8785; neighbours 6 S at 2.33–2.55 Å, 3 Re at 2.81 Å
Mo ×2 at 0.2552 0.5000 0.6794; neighbours 6 S at 2.33–2.55 Å, 3 Re at 2.81 Å
Mo ×2 at 0.3555 0.0000 0.4803; neighbours 6 S at 2.33–2.55 Å, 3 Re at 2.81 Å
Mo ×2 at 0.4564 0.5000 0.2810; neighbours 6 S at 2.33–2.56 Å, 3 Re at 2.80 Å
Mo ×2 at 0.2210 0.5000 0.1608; neighbours 6 S at 2.33–2.59 Å, 2 Re at 2.81 Å, 1 Mo at 2.81 Å
Mo ×2 at 0.0548 0.5000 0.0775; neighbours 6 S at 2.33–2.56 Å, 2 Re at 2.80 Å, 1 Mo at 2.81 Å
S ×2 at 0.4895 0.0000 0.9262; neighbours 3 Re at 2.32 Å
S ×2 at 0.2738 0.0000 0.8179; neighbours 2 Re at 2.32 Å, 1 Mo at 2.33 Å
S ×4 at 0.2194 0.7278 0.9264; neighbours 2 Re at 2.32 Å, 1 Mo at 2.33 Å
S ×2 at 0.0899 0.0000 0.7270; neighbours 3 Re at 2.32 Å
S ×4 at 0.0164 0.7694 0.8260; neighbours 1 Cu at 2.23 Å, 2 Re at 2.50 Å, 1 Mo at 2.55 Å
S ×2 at 0.4701 0.5000 0.9177; neighbours 1 Cu at 2.23 Å, 2 Re at 2.50 Å, 1 Mo at 2.55 Å
S ×2 at 0.3742 0.5000 0.6188; neighbours 2 Re at 2.32 Å, 1 Mo at 2.33 Å
S ×4 at 0.3197 0.2278 0.7273; neighbours 2 Re at 2.32 Å, 1 Mo at 2.33 Å
S ×2 at 0.2899 0.5000 0.8265; neighbours 1 Cu at 2.25 Å, 3 Re at 2.51 Å
S ×2 at 0.1902 0.5000 0.5280; neighbours 3 Re at 2.32 Å
S ×4 at 0.1167 0.2694 0.6269; neighbours 1 Cu at 2.23 Å, 2 Re at 2.50 Å, 1 Mo at 2.55 Å
S ×2 at 0.0705 0.5000 0.7187; neighbours 1 Cu at 2.23 Å, 2 Re at 2.50 Å, 1 Mo at 2.55 Å
S ×2 at 0.4745 0.0000 0.4197; neighbours 2 Re at 2.32 Å, 1 Mo at 2.33 Å
S ×4 at 0.4199 0.7278 0.5282; neighbours 2 Re at 2.32 Å, 1 Mo at 2.33 Å
S ×2 at 0.3902 0.0000 0.6275; neighbours 1 Cu at 2.25 Å, 3 Re at 2.51 Å
S ×2 at 0.2904 0.0000 0.3290; neighbours 3 Re at 2.32 Å
S ×4 at 0.2170 0.7694 0.4278; neighbours 1 Cu at 2.23 Å, 2 Re at 2.50 Å, 1 Mo at 2.55 Å
S ×2 at 0.1708 0.0000 0.5196; neighbours 1 Cu at 2.23 Å, 2 Re at 2.50 Å, 1 Mo at 2.55 Å
S ×2 at 0.0751 0.0000 0.2201; neighbours 2 Re at 2.33 Å, 1 Mo at 2.34 Å
S ×4 at 0.0203 0.7280 0.3291; neighbours 2 Re at 2.32 Å, 1 Mo at 2.33 Å
S ×2 at 0.4905 0.5000 0.4284; neighbours 1 Cu at 2.25 Å, 3 Re at 2.51 Å
S ×2 at 0.3898 0.5000 0.1249; neighbours 2 Re at 2.33 Å, 1 Mo at 2.33 Å
S ×4 at 0.3170 0.2693 0.2289; neighbours 1 Fe at 2.27 Å, 1 Re at 2.50 Å, 2 Mo at 2.55–2.58 Å
S ×2 at 0.2714 0.5000 0.3205; neighbours 1 Cu at 2.23 Å, 2 Re at 2.51 Å, 1 Mo at 2.56 Å
S ×2 at 0.1732 0.5000 0.0167; neighbours 2 Re at 2.32 Å, 1 Mo at 2.33 Å
S ×4 at 0.1189 0.2272 0.1255; neighbours 1 Re at 2.33 Å, 2 Mo at 2.33 Å
S ×2 at 0.0926 0.5000 0.2296; neighbours 1 Fe at 2.30 Å, 2 Re at 2.51 Å, 1 Mo at 2.59 Å
S ×4 at 0.4160 0.7692 0.0250; neighbours 1 Cu at 2.23 Å, 2 Re at 2.50 Å, 1 Mo at 2.56 Å
S ×2 at 0.3689 0.0000 0.1159; neighbours 1 Fe at 2.28 Å, 2 Re at 2.49 Å, 1 Mo at 2.55 Å
S ×2 at 0.1890 0.0000 0.0254; neighbours 1 Cu at 2.25 Å, 3 Re at 2.51 Å
Volume 1085.4 Å³ per formula unit, formation energy -44.48 eV per formula unit